Mg2PmR in Fm-3m (No. 225): R = Nd, Sm, Dy and Lu (calculated, machine-learned potential, ±5 kJ/mol per atom)

Mg2PmNd: a 7.682 Å; volume per formula unit 113.3 Å³; R–Mg distance 3.33 Å; formation energy −46 kJ/mol. Mg2PmSm: a 7.656 Å; volume per formula unit 112.2 Å³; R–Mg distance 3.32 Å; formation energy −45 kJ/mol. Mg2PmDy: a 7.595 Å; volume per formula unit 109.5 Å³; R–Mg distance 3.29 Å; formation energy −43 kJ/mol. Mg2PmLu: a 7.542 Å; volume per formula unit 107.2 Å³; R–Mg distance 3.27 Å; formation energy −38 kJ/mol.

---

Mixtures of solids and their lowest-energy products at 0 K

PmN + SmN: no products of lower energy found
EuCl3 + Re: no products of lower energy found
PmI3 + GaI3: no products of lower energy found